Relaxed crystal structures (computed, ±3 kJ/mol per atom)

CdGeO3
Space group Pm-3m (No. 221), 5 atoms in the conventional cell
Cell: a = 3.702 Å
Cd ×1 at 0.5000 0.5000 0.5000; neighbours 12 O at 2.62 Å
Ge ×1 at 0.0000 0.0000 0.0000; neighbours 6 O at 1.85 Å
O ×3 at 0.0000 0.0000 0.5000; neighbours 2 Ge at 1.85 Å, 4 Cd at 2.62 Å
Volume 50.7 Å³ per formula unit, formation energy -729 kJ/mol

CdGeO3
Space group C2/c (No. 15), 40 atoms in the conventional cell
Cell: a = 10.130 Å, b = 9.623 Å, c = 5.354 Å, β = 101.98 °
Cd ×4 at 0.0000 0.7122 0.7500; neighbours 6 O at 2.17–2.48 Å
Cd ×4 at 0.0000 0.0957 0.7500; neighbours 6 O at 2.25–2.32 Å
Ge ×8 at 0.7958 0.4104 0.7234; neighbours 4 O at 1.71–1.80 Å
O ×8 at 0.1245 0.2666 0.6303; neighbours 1 Ge at 1.71 Å, 2 Cd at 2.17–2.25 Å
O ×8 at 0.1467 0.5535 0.5654; neighbours 2 Ge at 1.80 Å, 1 Cd at 2.48 Å
O ×8 at 0.6215 0.5934 0.1524; neighbours 1 Ge at 1.73 Å, 3 Cd at 2.25–2.36 Å
Volume 63.8 Å³ per formula unit, formation energy -857 kJ/mol


Relaxed crystal structures (±0.05 eV/atom)

### Cd5GeP2O12
Space group P2_12_12_1 (No. 19), 80 atoms in the conventional cell
Cell: a = 6.757 Å, b = 10.193 Å, c = 14.947 Å
Cd ×4 at 0.5792 0.6649 0.8620; neighbours 5 O at 2.21–2.36 Å
Cd ×4 at 0.9069 0.3316 0.6448; neighbours 6 O at 2.19–2.45 Å
Cd ×4 at 0.6946 0.7177 0.4934; neighbours 6 O at 2.17–2.40 Å
Cd ×4 at 0.3901 0.5578 0.6643; neighbours 6 O at 2.25–2.58 Å
Cd ×4 at 0.1055 0.4494 0.8466; neighbours 6 O at 2.18–2.44 Å
Ge ×4 at 0.4008 0.8630 0.6760; neighbours 4 O at 1.74–1.76 Å
P ×4 at 0.7378 0.0870 0.4958; neighbours 4 O at 1.53 Å
P ×4 at 0.1093 0.1257 0.8142; neighbours 4 O at 1.53–1.56 Å
O ×4 at 0.5812 0.9822 0.6947; neighbours 1 Ge at 1.74 Å, 3 Cd at 2.23–2.32 Å
O ×4 at 0.9335 0.0299 0.7978; neighbours 1 P at 1.56 Å, 3 Cd at 2.28–2.45 Å
O ×4 at 0.4671 0.7462 0.5944; neighbours 1 Ge at 1.76 Å, 3 Cd at 2.17–2.29 Å
O ×4 at 0.0644 0.2215 0.8919; neighbours 1 P at 1.55 Å, 3 Cd at 2.37–2.44 Å
O ×4 at 0.2085 0.9458 0.6202; neighbours 1 Ge at 1.76 Å, 2 Cd at 2.18–2.38 Å
O ×4 at 0.2795 0.0337 0.8399; neighbours 1 P at 1.53 Å, 2 Cd at 2.25–2.42 Å
O ×4 at 0.5139 0.1162 0.4945; neighbours 1 P at 1.54 Å, 2 Cd at 2.27–2.29 Å
O ×4 at 0.8306 0.1463 0.5799; neighbours 1 P at 1.53 Å, 2 Cd at 2.19–2.33 Å
O ×4 at 0.6690 0.8625 0.9083; neighbours 1 P at 1.54 Å, 2 Cd at 2.21–2.30 Å
O ×4 at 0.7796 0.9389 0.5010; neighbours 1 P at 1.54 Å, 3 Cd at 2.33–2.58 Å
O ×4 at 0.3439 0.7650 0.7678; neighbours 1 Ge at 1.74 Å, 2 Cd at 2.25–2.36 Å
O ×4 at 0.1518 0.2089 0.7304; neighbours 1 P at 1.54 Å, 2 Cd at 2.33–2.44 Å
Volume 257.4 Å³ per formula unit, formation energy -1.979 eV/atom

### CdGePO7
Space group P2_1 (No. 4), 40 atoms in the conventional cell
Cell: a = 5.938 Å, b = 14.328 Å, c = 6.418 Å, β = 110.01 °
Cd ×2 at 0.8987 0.7705 0.0701; neighbours 5 O at 2.18–2.37 Å
Cd ×2 at 0.5992 0.2204 0.4276; neighbours 5 O at 2.21–2.41 Å
Ge ×2 at 0.8323 0.5233 0.2981; neighbours 5 O at 1.78–1.92 Å
Ge ×2 at 0.6310 0.9823 0.2069; neighbours 5 O at 1.78–1.90 Å
P ×2 at 0.8733 0.8344 0.5572; neighbours 4 O at 1.52–1.56 Å
P ×2 at 0.5703 0.1597 0.8993; neighbours 4 O at 1.53–1.55 Å
O ×2 at 0.6435 0.6304 0.3085; neighbours 1 P at 1.55 Å, 1 Ge at 1.92 Å
O ×2 at 0.0098 0.4180 0.2962; neighbours 1 P at 1.53 Å, 1 Ge at 1.84 Å
O ×2 at 0.6494 0.8675 0.3612; neighbours 1 P at 1.56 Å, 1 Ge at 1.90 Å
O ×2 at 0.6870 0.0722 0.0288; neighbours 1 P at 1.53 Å, 1 Ge at 1.83 Å
O ×2 at 0.2530 0.7069 0.1924; neighbours 1 P at 1.53 Å, 2 Cd at 2.18–2.30 Å
O ×2 at 0.2199 0.2694 0.3015; neighbours 1 P at 1.53 Å, 2 Cd at 2.23 Å
O ×2 at 0.7959 0.5509 0.0153; neighbours 1 O at 1.47 Å, 1 Ge at 1.80 Å
O ×2 at 0.6131 0.4496 0.3447; neighbours 1 Ge at 1.78 Å
O ×2 at 0.8675 0.9216 0.1505; neighbours 1 Ge at 1.79 Å, 1 Cd at 2.25 Å
O ×2 at 0.6955 0.0564 0.4499; neighbours 1 O at 1.48 Å, 1 Ge at 1.82 Å, 1 Cd at 2.41 Å
O ×2 at 0.0444 0.7868 0.4611; neighbours 1 P at 1.52 Å, 2 Cd at 2.21–2.37 Å
O ×2 at 0.4872 0.2247 0.0481; neighbours 1 P at 1.53 Å, 2 Cd at 2.25–2.30 Å
O ×2 at 0.0565 0.5883 0.5090; neighbours 1 O at 1.48 Å, 1 Ge at 1.80 Å
O ×2 at 0.6849 0.4665 0.8933; neighbours 1 O at 1.47 Å, 1 Ge at 1.78 Å
Volume 128.3 Å³ per formula unit, formation energy -1.502 eV/atom

### Cd3V2Ge3O12
Space group I4_1/a (No. 88), 160 atoms in the conventional cell, origin choice 2
Cell: a = 12.225 Å, c = 12.236 Å
V ×8 at 0.7500 0.2500 0.2500; neighbours 6 O at 1.99–2.03 Å
V ×8 at 0.2500 0.2500 0.7500; neighbours 6 O at 1.99–2.03 Å
Cd ×8 at 0.0000 0.2500 0.3751; neighbours 8 O at 2.35–2.49 Å
Cd ×16 at 0.2505 0.6250 0.0004; neighbours 8 O at 2.33–2.50 Å
Ge ×4 at 0.0000 0.2500 0.6250; neighbours 4 O at 1.76 Å
Ge ×4 at 0.5000 0.2500 0.3750; neighbours 4 O at 1.76 Å
Ge ×16 at 0.7495 0.8750 0.4989; neighbours 4 O at 1.75 Å
O ×16 at 0.5323 0.5509 0.8488; neighbours 1 Ge at 1.76 Å, 1 V at 1.99 Å, 2 Cd at 2.35–2.49 Å
O ×16 at 0.0332 0.9485 0.1539; neighbours 1 Ge at 1.75 Å, 1 V at 2.03 Å, 2 Cd at 2.35–2.49 Å
O ×16 at 0.9496 0.1515 0.5334; neighbours 1 Ge at 1.76 Å, 1 V at 1.99 Å, 2 Cd at 2.36–2.49 Å
O ×16 at 0.2183 0.4041 0.6978; neighbours 1 Ge at 1.75 Å, 1 V at 2.03 Å, 2 Cd at 2.33–2.47 Å
O ×16 at 0.7159 0.0994 0.3003; neighbours 1 Ge at 1.76 Å, 1 V at 1.99 Å, 2 Cd at 2.38–2.50 Å
O ×16 at 0.4488 0.3472 0.4676; neighbours 1 Ge at 1.76 Å, 1 V at 2.01 Å, 2 Cd at 2.35–2.49 Å
Volume 228.6 Å³ per formula unit, formation energy -2.015 eV/atom
Same arrangement of atoms: Ca3Mn2Si3O12, Cd3Mn2Ge3O12, Ca3Mn2Ge3O12, Ca3Ni2Si3O12

### Pm2CdGe
Space group Fm-3m (No. 225), 16 atoms in the conventional cell
Cell: a = 7.336 Å
Pm ×8 at 0.2500 0.7500 0.2500; neighbours 4 Ge at 3.18 Å, 4 Cd at 3.18 Å, 6 Pm at 3.67 Å
Cd ×4 at 0.0000 0.0000 0.0000; neighbours 8 Pm at 3.18 Å
Ge ×4 at 0.0000 0.0000 0.5000; neighbours 8 Pm at 3.18 Å
Volume 98.7 Å³ per formula unit, formation energy -0.560 eV/atom
Same arrangement of atoms: Yb2AuSb, La2ZnGa, MgCe2Cd, Tm2ZnHg